## Relaxed crystal structures (calculated, machine-learned potential, ±0.03 eV per atom)

Cs2MgTm2W4O16
Space group P1 (No. 1), 25 atoms in the conventional cell
Cell: a = 6.513 Å, b = 7.741 Å, c = 8.080 Å, α = 72.70 °, β = 69.42 °, γ = 69.55 °
Cs ×1 at 0.8027 0.8519 0.8670; neighbours 13 O at 2.87–3.79 Å
Cs ×1 at 0.1896 0.1586 0.1201; neighbours 13 O at 2.85–3.83 Å
Tm ×1 at 0.2448 0.6344 0.1316; neighbours 6 O at 2.20–2.28 Å
Tm ×1 at 0.7329 0.3790 0.8781; neighbours 6 O at 2.20–2.33 Å
Mg ×1 at 0.0484 0.3977 0.5058; neighbours 6 O at 2.02–2.36 Å
W ×1 at 0.3225 0.0332 0.6834; neighbours 6 O at 1.78–2.36 Å
W ×1 at 0.6680 0.9721 0.3150; neighbours 6 O at 1.78–2.36 Å
W ×1 at 0.6542 0.4760 0.3470; neighbours 6 O at 1.75–2.26 Å, 1 W at 2.66 Å
W ×1 at 0.3342 0.5319 0.6548; neighbours 6 O at 1.75–2.30 Å, 1 W at 2.66 Å
O ×1 at 0.4092 0.2096 0.7199; neighbours 2 W at 1.78–2.30 Å, 2 Cs at 3.01–3.30 Å
O ×1 at 0.5803 0.7925 0.2843; neighbours 2 W at 1.78–2.26 Å, 2 Cs at 3.13–3.37 Å
O ×1 at 0.7209 0.2319 0.3744; neighbours 2 W at 1.75–2.36 Å, 1 Cs at 2.99 Å
O ×1 at 0.2655 0.7765 0.6223; neighbours 2 W at 1.75–2.36 Å, 1 Cs at 2.93 Å
O ×1 at 0.6224 0.5307 0.0987; neighbours 1 W at 1.99 Å, 2 Tm at 2.20–2.25 Å, 2 Cs at 2.97–3.83 Å
O ×1 at 0.3617 0.4879 0.9024; neighbours 1 W at 1.99 Å, 2 Tm at 2.22 Å, 2 Cs at 2.97–3.79 Å
O ×1 at 0.0163 0.1623 0.7132; neighbours 1 W at 1.86 Å, 1 Mg at 2.09 Å, 1 Tm at 2.33 Å, 2 Cs at 2.93–3.82 Å
O ×1 at 0.9693 0.8643 0.2669; neighbours 1 W at 1.79 Å, 1 Tm at 2.26 Å, 2 Cs at 2.85–3.79 Å
O ×1 at 0.3436 0.1287 0.4252; neighbours 2 W at 1.97–2.06 Å, 1 Mg at 2.36 Å, 1 Cs at 2.89 Å
O ×1 at 0.6283 0.8952 0.5723; neighbours 2 W at 1.93 Å, 1 Cs at 2.87 Å
O ×1 at 0.3072 0.5244 0.4094; neighbours 1 Mg at 2.05 Å, 2 W at 2.05–2.07 Å, 1 Tm at 2.28 Å
O ×1 at 0.6845 0.4692 0.5941; neighbours 2 W at 2.06 Å, 1 Mg at 2.14 Å, 1 Tm at 2.29 Å
O ×1 at 0.2955 0.8751 0.9028; neighbours 1 W at 1.82 Å, 1 Tm at 2.23 Å, 3 Cs at 2.96–3.39 Å
O ×1 at 0.6699 0.1375 0.0977; neighbours 1 W at 1.84 Å, 1 Tm at 2.21 Å, 3 Cs at 3.02–3.51 Å
O ×1 at 0.9697 0.4955 0.2679; neighbours 1 W at 1.97 Å, 1 Mg at 2.02 Å, 1 Tm at 2.20 Å, 2 Cs at 2.88–3.79 Å
O ×1 at 0.0335 0.4924 0.7370; neighbours 1 W at 1.94 Å, 1 Mg at 2.16 Å, 1 Tm at 2.22 Å, 2 Cs at 2.97–3.59 Å
Volume 350.2 Å³ per formula unit, formation energy -65.22 eV per formula unit

---

CsMg6WO8
Space group Cm (No. 8), 32 atoms in the conventional cell
Cell: a = 5.724 Å, b = 5.725 Å, c = 12.318 Å, β = 93.96 °
Cs ×2 at 0.9327 0.0000 0.9301; neighbours 6 O at 3.03–3.91 Å
Mg ×2 at 0.0132 0.0000 0.4745; neighbours 6 O at 2.01–2.29 Å
Mg ×2 at 0.5140 0.0000 0.4776; neighbours 6 O at 2.02–2.21 Å
Mg ×4 at 0.7369 0.7511 0.2967; neighbours 6 O at 2.02–2.25 Å
Mg ×4 at 0.2891 0.2515 0.6488; neighbours 5 O at 2.02–2.07 Å
W ×2 at 0.4594 0.0000 0.1108; neighbours 5 O at 2.02–2.30 Å
O ×2 at 0.9890 0.0000 0.3109; neighbours 5 Mg at 2.01–2.04 Å
O ×2 at 0.0404 0.0000 0.6608; neighbours 5 Mg at 2.02–2.29 Å, 1 Cs at 3.42 Å
O ×2 at 0.4872 0.0000 0.2983; neighbours 5 Mg at 2.02–2.20 Å, 1 W at 2.30 Å
O ×2 at 0.5412 0.0000 0.6574; neighbours 5 Mg at 2.02–2.21 Å, 1 Cs at 3.91 Å
O ×4 at 0.7098 0.7505 0.1139; neighbours 2 W at 2.02 Å, 1 Mg at 2.25 Å, 2 Cs at 3.03 Å
O ×4 at 0.2642 0.2516 0.4802; neighbours 6 Mg at 2.02–2.25 Å
Volume 201.4 Å³ per formula unit, formation energy -40.80 eV per formula unit


## Relaxed crystal structures (±0.05 eV/atom)

### CsMg6WO8
Space group P1 (No. 1), 16 atoms in the conventional cell
Cell: a = 4.154 Å, b = 4.154 Å, c = 12.203 Å, α = 90.58 °, β = 90.18 °, γ = 90.00 °
Cs ×1; neighbours 5 O at 2.73–3.68 Å
Mg ×1; neighbours 5 O at 2.08–2.28 Å
Mg ×1; neighbours 6 O at 2.01–2.39 Å
Mg ×1; neighbours 5 O at 2.08–2.11 Å
Mg ×1; neighbours 5 O at 1.91–2.15 Å
Mg ×1; neighbours 5 O at 2.08–2.11 Å
Mg ×1; neighbours 5 O at 1.91–2.15 Å
W ×1; neighbours 6 O at 2.03–2.25 Å
O ×1; neighbours 4 Mg at 2.08 Å, 1 W at 2.25 Å, 1 Cs at 3.68 Å
O ×1; neighbours 1 W at 2.03 Å, 4 Mg at 2.15 Å
O ×1; neighbours 5 Mg at 2.08–2.39 Å
O ×1; neighbours 6 Mg at 2.01–2.28 Å
O ×1; neighbours 3 Mg at 1.91–2.08 Å, 2 Cs at 2.73 Å
O ×1; neighbours 2 W at 2.08 Å, 3 Mg at 2.09 Å
O ×1; neighbours 3 Mg at 1.91–2.08 Å, 2 Cs at 2.73 Å
O ×1; neighbours 2 W at 2.08 Å, 3 Mg at 2.09 Å
Volume 210.6 Å³ per formula unit, formation energy -2.380 eV/atom

### CsMg14WO16
Space group Pmm2 (No. 25), 32 atoms in the conventional cell
Cell: a = 4.083 Å, b = 8.212 Å, c = 11.933 Å
Cs ×1; neighbours 5 O at 2.89–3.23 Å
Mg ×1; neighbours 6 O at 2.01–2.26 Å
Mg ×1; neighbours 6 O at 2.02–2.11 Å
Mg ×2; neighbours 5 O at 1.91–2.26 Å
Mg ×2; neighbours 6 O at 2.04–2.29 Å
Mg ×1; neighbours 6 O at 2.06–2.32 Å
Mg ×1; neighbours 5 O at 2.04–2.09 Å
Mg ×1; neighbours 5 O at 2.04–2.05 Å
Mg ×1; neighbours 5 O at 2.04–2.15 Å
Mg ×2; neighbours 6 O at 2.05–2.36 Å
Mg ×2; neighbours 5 O at 2.04–2.10 Å
W ×1; neighbours 4 O at 1.87–2.05 Å
O ×1; neighbours 5 Mg at 2.01–2.06 Å
O ×1; neighbours 5 Mg at 2.02–2.07 Å
O ×1; neighbours 5 Mg at 2.05–2.26 Å, 1 Cs at 3.23 Å
O ×1; neighbours 5 Mg at 2.04–2.11 Å
O ×2; neighbours 6 Mg at 2.03–2.29 Å
O ×2; neighbours 5 Mg at 2.04–2.15 Å
O ×1; neighbours 3 Mg at 1.91–2.14 Å, 2 Cs at 2.89 Å
O ×1; neighbours 2 W at 2.05 Å, 2 Mg at 2.26 Å
O ×1; neighbours 6 Mg at 2.04–2.32 Å
O ×1; neighbours 6 Mg at 2.04–2.15 Å
O ×2; neighbours 1 W at 1.87 Å, 3 Mg at 2.09–2.36 Å, 1 Cs at 3.05 Å
O ×2; neighbours 6 Mg at 2.04–2.15 Å
Volume 400.1 Å³ per formula unit, formation energy -2.740 eV/atom

### CsRbMg6
Space group Pm (No. 6), 16 atoms in the conventional cell
Cell: a = 7.297 Å, b = 5.306 Å, c = 14.457 Å, β = 97.34 °
Cs ×1; neighbours 11 Mg at 3.72–4.57 Å, 4 Rb at 3.82–4.34 Å, 2 Cs at 5.31 Å
Cs ×1; neighbours 2 Rb at 3.85 Å, 14 Mg at 3.88–4.60 Å, 2 Cs at 5.31 Å
Rb ×1; neighbours 10 Mg at 3.79–4.36 Å, 2 Cs at 3.82 Å, 2 Rb at 5.31 Å
Rb ×1; neighbours 8 Mg at 3.66–4.40 Å, 4 Cs at 3.85–4.34 Å, 2 Rb at 5.31 Å
Mg ×1; neighbours 9 Mg at 3.17–3.31 Å, 2 Rb at 3.79–3.81 Å
Mg ×1; neighbours 6 Mg at 3.07–3.31 Å, 3 Rb at 4.21–4.36 Å, 4 Cs at 4.51–4.57 Å
Mg ×1; neighbours 6 Mg at 3.10–3.15 Å, 2 Rb at 3.66–3.81 Å, 2 Cs at 4.19 Å
Mg ×1; neighbours 6 Mg at 3.08–3.34 Å, 3 Cs at 4.05–4.37 Å, 2 Rb at 4.40 Å
Mg ×1; neighbours 6 Mg at 3.13–3.22 Å, 2 Cs at 3.72–3.94 Å, 2 Rb at 4.03 Å
Mg ×1; neighbours 9 Mg at 3.13–3.34 Å, 2 Cs at 3.88–3.90 Å
Mg ×1; neighbours 7 Mg at 3.09–3.31 Å, 1 Rb at 3.87 Å, 2 Cs at 3.98 Å
Mg ×1; neighbours 7 Mg at 3.08–3.20 Å, 1 Rb at 4.12 Å, 4 Cs at 4.46–4.60 Å
Mg ×1; neighbours 7 Mg at 3.11–3.31 Å, 1 Rb at 3.91 Å, 2 Cs at 3.98 Å
Mg ×1; neighbours 7 Mg at 3.10–3.25 Å, 2 Rb at 3.86 Å, 1 Cs at 4.09 Å
Mg ×1; neighbours 7 Mg at 3.10–3.25 Å, 2 Rb at 3.86 Å, 1 Cs at 4.11 Å
Mg ×1; neighbours 7 Mg at 3.07–3.22 Å, 2 Cs at 4.14–4.24 Å
Volume 277.6 Å³ per formula unit, formation energy 0.148 eV/atom

### CsRbMg14
Space group P-6m2 (No. 187), 16 atoms in the conventional cell
Cell: a = 6.981 Å, c = 10.677 Å
Cs ×1; neighbours 12 Mg at 3.49–3.51 Å, 2 Rb at 5.34 Å
Rb ×1; neighbours 12 Mg at 3.46–3.49 Å, 2 Cs at 5.34 Å
Mg ×3; neighbours 8 Mg at 3.25–3.43 Å, 2 Rb at 3.49 Å
Mg ×3; neighbours 8 Mg at 3.29–3.38 Å, 2 Cs at 3.49 Å
Mg ×6; neighbours 8 Mg at 3.10–3.50 Å, 1 Rb at 3.46 Å, 1 Cs at 3.51 Å
Mg ×2; neighbours 12 Mg at 3.37–3.50 Å
Volume 450.7 Å³ per formula unit, formation energy 0.261 eV/atom

### CsRbMg14
Space group Amm2 (No. 38), 32 atoms in the conventional cell
Cell: a = 11.185 Å, b = 6.597 Å, c = 11.762 Å
Cs ×2; neighbours 2 Rb at 3.30 Å, 12 Mg at 3.37–4.17 Å
Rb ×2; neighbours 2 Cs at 3.30 Å, 12 Mg at 3.37–4.14 Å
Mg ×2; neighbours 10 Mg at 3.06–3.30 Å
Mg ×2; neighbours 10 Mg at 3.07–3.30 Å
Mg ×4; neighbours 6 Mg at 3.28–3.30 Å, 2 Rb at 3.37 Å, 2 Cs at 3.37 Å
Mg ×4; neighbours 10 Mg at 3.07–3.36 Å
Mg ×8; neighbours 9 Mg at 3.06–3.45 Å, 1 Rb at 3.67 Å, 1 Cs at 3.68 Å
Mg ×4; neighbours 11 Mg at 3.26–3.45 Å, 1 Cs at 4.02 Å, 1 Rb at 4.14 Å
Mg ×4; neighbours 11 Mg at 3.28–3.40 Å, 1 Rb at 3.99 Å, 1 Cs at 4.17 Å
Volume 433.9 Å³ per formula unit, formation energy 0.199 eV/atom

### Cs4MgTi2S6
Space group P1 (No. 1), 13 atoms in the conventional cell
Cell: a = 6.959 Å, b = 7.297 Å, c = 8.491 Å, α = 97.31 °, β = 111.52 °, γ = 91.59 °
Cs ×1; neighbours 7 S at 3.40–4.36 Å
Cs ×1; neighbours 8 S at 3.33–4.45 Å
Cs ×1; neighbours 6 S at 3.35–3.95 Å
Cs ×1; neighbours 7 S at 3.15–4.36 Å
Mg ×1; neighbours 4 S at 2.41–2.59 Å
Ti ×1; neighbours 5 S at 2.34–2.55 Å
Ti ×1; neighbours 5 S at 2.39–2.73 Å
S ×1; neighbours 2 Ti at 2.40–2.42 Å, 5 Cs at 3.18–4.45 Å
S ×1; neighbours 1 Mg at 2.48 Å, 2 Ti at 2.50–2.73 Å, 4 Cs at 3.41–4.36 Å
S ×1; neighbours 1 Ti at 2.34 Å, 1 Mg at 2.41 Å, 4 Cs at 3.15–3.55 Å
S ×1; neighbours 1 Ti at 2.41 Å, 1 Mg at 2.59 Å, 6 Cs at 3.59–4.30 Å
S ×1; neighbours 2 Ti at 2.39–2.41 Å, 4 Cs at 3.16–3.51 Å
S ×1; neighbours 1 Mg at 2.45 Å, 2 Ti at 2.55–2.63 Å, 5 Cs at 3.41–4.36 Å
Volume 396.6 Å³ per formula unit, formation energy -1.404 eV/atom